## Crystal structures (calculated, ±5 kJ/mol per atom)

HfCu2P2
Space group P-3m1 (No. 164), 5 atoms in the conventional cell
Cell: a = 3.788 Å, c = 6.127 Å
Hf ×1 at 0.0000 0.0000 0.5000
Cu ×2 at 0.3333 0.6667 0.1347
P ×2 at 0.6667 0.3333 0.2561
Volume 76.1 Å³ per formula unit, formation energy -337 kJ/mol

LiCuPO4
Space group Pna2_1 (No. 33), 28 atoms in the conventional cell
Cell: a = 10.808 Å, b = 5.858 Å, c = 5.071 Å
Li ×4 at 0.8186 0.9918 0.2490
Cu ×4 at 0.9161 0.2335 0.7403
P ×4 at 0.8395 0.4910 0.2514
O ×4 at 0.9146 0.7067 0.1810
O ×4 at 0.8960 0.2725 0.1352
O ×4 at 0.7920 0.0213 0.6378
O ×4 at 0.8316 0.4725 0.5511
Volume 80.3 Å³ per formula unit, formation energy -1405 kJ/mol

Sr2MgVO4
Space group Pmm2 (No. 25), 8 atoms in the conventional cell
Cell: a = 3.343 Å, b = 4.086 Å, c = 7.838 Å
Sr ×1 at 0.5000 0.5000 0.6460
Sr ×1 at 0.0000 0.0000 0.3197
Mg ×1 at 0.0000 0.0000 0.8930
V ×1 at 0.5000 0.5000 0.0748
O ×1 at 0.5000 0.5000 0.3299
O ×1 at 0.0000 0.0000 0.6337
O ×1 at 0.5000 0.0000 0.0480
O ×1 at 0.0000 0.5000 0.8976
Volume 107.1 Å³ per formula unit, formation energy -2111 kJ/mol